Relaxed crystal structures (computed, from a machine-learned potential, ±5 kJ/mol per atom)

### Nb6SiGe
Space group Pm-3 (No. 200), 8 atoms in the conventional cell
Cell: a = 5.099 Å
Nb ×6 at 0.0000 0.5000 0.7462; neighbours 10 Nb at 2.51–3.12 Å, 2 Si at 2.84 Å, 2 Ge at 2.86 Å
Si ×1 at 0.5000 0.5000 0.5000; neighbours 12 Nb at 2.84 Å
Ge ×1 at 0.0000 0.0000 0.0000; neighbours 12 Nb at 2.86 Å
Volume 132.6 Å³ per formula unit, formation energy -279 kJ/mol
Same arrangement of atoms: Nb6GaSb, Nb6AlSb, Nb6AlSn, V6AlSn

### Nb10Sn3Ge3
Space group Fmm2 (No. 42), 64 atoms in the conventional cell
Cell: a = 5.166 Å, b = 14.835 Å, c = 14.736 Å
Nb ×8 at 0.5000 0.1767 0.6064; neighbours 2 Ge at 2.72 Å, 4 Sn at 2.76–3.02 Å, 9 Nb at 3.02–3.46 Å
Nb ×8 at 0.5000 0.3288 0.8941; neighbours 3 Ge at 2.70–2.73 Å, 3 Sn at 2.85–3.03 Å, 9 Nb at 2.97–3.52 Å
Nb ×8 at 0.0000 0.3979 0.8229; neighbours 4 Ge at 2.75–3.00 Å, 2 Sn at 2.78–2.81 Å, 9 Nb at 2.97–3.52 Å
Nb ×8 at 0.0000 0.1025 0.6820; neighbours 3 Ge at 2.68–2.74 Å, 3 Sn at 2.84–3.01 Å, 9 Nb at 3.02–3.46 Å
Nb ×8 at 0.7482 0.5000 0.9938; neighbours 10 Nb at 2.56–3.42 Å, 1 Ge at 2.71 Å, 3 Sn at 2.82 Å
Sn ×4 at 0.0000 0.5000 0.6650; neighbours 10 Nb at 2.76–3.01 Å
Sn ×8 at 0.0000 0.1688 0.5010; neighbours 10 Nb at 2.77–3.03 Å
Ge ×8 at 0.7500 0.2500 0.7515; neighbours 2 Ge at 2.58 Å, 8 Nb at 2.72–2.75 Å
Ge ×4 at 0.0000 0.0000 0.8320; neighbours 10 Nb at 2.68–3.00 Å
Volume 282.3 Å³ per formula unit, formation energy -674 kJ/mol

### Nb6SnGe
Space group Pm-3 (No. 200), 8 atoms in the conventional cell
Cell: a = 5.198 Å
Nb ×6 at 0.5000 0.0000 0.2437; neighbours 10 Nb at 2.53–3.18 Å, 2 Ge at 2.89 Å, 2 Sn at 2.92 Å
Sn ×1 at 0.5000 0.5000 0.5000; neighbours 12 Nb at 2.92 Å
Ge ×1 at 0.0000 0.0000 0.0000; neighbours 12 Nb at 2.89 Å
Volume 140.5 Å³ per formula unit, formation energy -225 kJ/mol
Same arrangement of atoms: Mo6RuOs, V6CoIr, V6SiC, V6AlGa

### NbTc2Ge
Space group Fm-3m (No. 225), 16 atoms in the conventional cell
Cell: a = 6.190 Å
Nb ×4 at 0.5000 0.5000 0.5000; neighbours 8 Tc at 2.68 Å, 6 Ge at 3.09 Å
Tc ×8 at 0.2500 0.7500 0.7500; neighbours 4 Nb at 2.68 Å, 4 Ge at 2.68 Å, 6 Tc at 3.09 Å
Ge ×4 at 0.0000 0.0000 0.0000; neighbours 8 Tc at 2.68 Å, 6 Nb at 3.09 Å
Volume 59.3 Å³ per formula unit, formation energy -133 kJ/mol
Same arrangement of atoms: Sc2RuCo, YErRh2, MgPd2Al, MgHfRh2